# Isostructural Ba2TPaO6, T = La, Ce, Tb, Ho, Er, Tm and Yb, Fm-3m (No. 225) (computed, ±0.9 kcal/mol per atom)

| compound | a (Å) | volume per formula unit (Å³) | formation energy from the elements (kcal/mol) |
| --- | --- | --- | --- |
| Ba2LaPaO6 | 9.010 | 182.9 | -817 |
| Ba2CePaO6 | 8.957 | 179.6 | -824 |
| Ba2TbPaO6 | 8.798 | 170.3 | -844 |
| Ba2HoPaO6 | 8.756 | 167.9 | -852 |
| Ba2ErPaO6 | 8.740 | 166.9 | -854 |
| Ba2TmPaO6 | 8.720 | 165.8 | -856 |
| Ba2YbPaO6 | 8.700 | 164.6 | -842 |

# Mixtures of solids and their lowest-energy products at 0 K

PaBr5 + FeBr3: no products of lower energy found
TaI5 + ZnI2: no products of lower energy found
19 PtS + 38 Tl → 5 Pt3Tl2 + 13 Tl2S + 2 TlPt2S3   -467 ± 130 kJ/mol
PtCl2 + TbCl3: no products of lower energy found
3 SiCl4 + 4 Ho → 3 Si + 4 HoCl3   -1728 ± 40 kJ/mol
MnO + 2 Li → Mn + Li2O   -207 ± 8 kJ/mol
NbF5 + PdF2: no products of lower energy found
PtTe2 + Tm2Te3: no products of lower energy found
3 CuSe + HfSe2 → Cu3Se2 + HfSe3   -12 ± 30 kJ/mol
PbBr2 + SiBr4: no products of lower energy found